Polymorphs of KW3O9 (calculated, ±8 kJ/mol)

1) P1, 178.7 Å³ per formula unit, energy above the lowest 6.6 kJ/mol; a = 3.800 Å, b = 7.368 Å, c = 32.114 Å, α = 96.5 °, β = 90.0 °, γ = 90.0 °
   K: 8 to 11 O at 2.83–3.52 Å
   W: 6 O at 1.83–2.00 Å
   O: 2 W at 1.83–2.00 Å, 0 to 2 K at 2.83–3.52 Å
2) Pm, 178.7 Å³ per formula unit, energy above the lowest 6.5 kJ/mol; a = 7.372 Å, b = 3.799 Å, c = 32.104 Å, β = 96.4 °
   K: 10 to 11 O at 2.89–3.43 Å
   W: 6 O at 1.84–2.01 Å
   O: 2 W at 1.84–2.01 Å, 0 to 2 K at 2.89–3.43 Å
3) C222_1, 178.0 Å³ per formula unit, energy above the lowest 0.0 kJ/mol; a = 7.349 Å, b = 12.835 Å, c = 7.549 Å
   K: 8 O at 2.94–3.08 Å
   W: 6 O at 1.83–2.02 Å
   O: 2 W at 1.83–2.02 Å, 0 to 1 K at 2.94–3.08 Å

---

KCaZWO6, Z = La, Pr, Sm and Gd, space group F-43m (No. 216) (±0.7 kcal/mol per atom)

compound,a (Å),volume per formula unit (Å³),formation energy from the elements (kcal/mol)
KCaLaWO6,8.486,152.8,-628
KCaPrWO6,8.396,148.0,-635
KCaSmWO6,8.316,143.8,-645
KCaGdWO6,8.276,141.7,-650

---

Polymorphs of KMg14W (±2 kcal/mol)

1) P-6m2, 368.9 Å³ per formula unit, energy above the lowest 11.4 kcal/mol
   K: 12 Mg at 3.21–3.37 Å
   Mg: 10 Mg at 3.10–3.39 Å, 2 K at 3.21 Å
   Mg: 10 Mg at 3.00–3.29 Å, 2 W at 3.21 Å
   Mg: 1 W at 2.95 Å, 10 Mg at 3.00–3.39 Å, 1 K at 3.37 Å
   Mg: 12 Mg at 3.11–3.26 Å
   W: 12 Mg at 2.95–3.21 Å

2) P4/mmm, 362.5 Å³ per formula unit, energy above the lowest 0.0 kcal/mol
   K: 12 Mg at 3.24–3.27 Å
   Mg: 12 Mg at 3.24–3.30 Å
   Mg: 12 Mg at 3.03–3.24 Å
   Mg: 8 Mg at 3.14 Å, 2 W at 3.24 Å, 2 K at 3.24 Å
   Mg: 12 Mg at 3.17–3.24 Å
   Mg: 10 Mg at 2.97–3.51 Å, 1 W at 3.00 Å, 1 K at 3.27 Å
   W: 12 Mg at 3.00–3.24 Å

---

Crystal structures (±5 kJ/mol per atom)

### K2WS4
Space group Pnma (No. 62), 28 atoms in the conventional cell
Cell: a = 9.300 Å, b = 6.825 Å, c = 12.073 Å
K ×4 at 0.9521 0.7500 0.6611; neighbours 9 S at 3.11–3.48 Å
K ×4 at 0.6600 0.7500 0.3853; neighbours 10 S at 3.33–3.91 Å
W ×4 at 0.7488 0.7500 0.0665; neighbours 4 S at 2.18–2.21 Å
S ×8 at 0.8535 0.4927 0.1367; neighbours 1 W at 2.18 Å, 5 K at 3.30–3.91 Å
S ×4 at 0.5182 0.7500 0.1098; neighbours 1 W at 2.21 Å, 5 K at 3.33–3.58 Å
S ×4 at 0.2803 0.7500 0.6133; neighbours 1 W at 2.19 Å, 4 K at 3.11–3.46 Å
Volume 191.6 Å³ per formula unit, formation energy −707 kJ/mol

---

### Cs2CN2
Space group Immm (No. 71), 10 atoms in the conventional cell
Cell: a = 4.805 Å, b = 7.039 Å, c = 8.046 Å
Cs ×4 at 0.0000 0.5000 0.2517; neighbours 6 N at 3.05–3.36 Å
C ×2 at 0.5000 0.5000 0.5000; neighbours 2 N at 1.24 Å
N ×4 at 0.5000 0.3243 0.5000; neighbours 1 C at 1.24 Å, 6 Cs at 3.05–3.36 Å
Volume 136.1 Å³ per formula unit, formation energy −242 kJ/mol

---

### Sr2CoSbO6
Space group P2_1/c (No. 14), 20 atoms in the conventional cell
Cell: a = 5.657 Å, b = 5.632 Å, c = 9.511 Å, β = 126.06 °
Sr ×4 at 0.2482 0.4863 0.2498; neighbours 12 O at 2.55–3.10 Å
Co ×2 at 0.5000 0.0000 0.5000; neighbours 6 O at 1.89–2.07 Å
Sb ×2 at 0.0000 0.0000 0.0000; neighbours 6 O at 1.96–1.99 Å
O ×4 at 0.3053 0.0043 0.2565; neighbours 1 Co at 1.89 Å, 1 Sb at 1.99 Å, 4 Sr at 2.56–3.10 Å
O ×4 at 0.7644 0.2244 0.0264; neighbours 1 Sb at 1.96 Å, 1 Co at 2.07 Å, 4 Sr at 2.55–3.06 Å
O ×4 at 0.8032 0.7364 0.0262; neighbours 1 Sb at 1.96 Å, 1 Co at 2.07 Å, 4 Sr at 2.56–3.08 Å
Volume 122.5 Å³ per formula unit, formation energy −2215 kJ/mol

---

### HoMoBrO4
Space group P-1 (No. 2), 28 atoms in the conventional cell
Cell: a = 6.824 Å, b = 7.168 Å, c = 10.783 Å, α = 104.67 °, β = 107.17 °, γ = 93.61 °
Ho ×2 at 0.6480 0.1205 0.7309; neighbours 5 O at 2.26–2.70 Å, 3 Br at 2.85–2.89 Å
Ho ×2 at 0.3852 0.6572 0.7688; neighbours 7 O at 2.26–3.14 Å, 1 Br at 2.92 Å
Mo ×2 at 0.7309 0.8117 0.1331; neighbours 4 O at 1.74–1.79 Å
Mo ×2 at 0.7741 0.5962 0.6271; neighbours 4 O at 1.74–1.82 Å
Br ×2 at 0.2590 0.9932 0.5193; neighbours 2 Ho at 2.85–2.88 Å
Br ×2 at 0.1871 0.7110 0.9789; neighbours 2 Ho at 2.89–2.92 Å
O ×2 at 0.6688 0.7259 0.9579; neighbours 1 Mo at 1.74 Å, 1 Ho at 2.28 Å
O ×2 at 0.9988 0.8706 0.2071; neighbours 1 Mo at 1.74 Å, 1 Ho at 2.30 Å
O ×2 at 0.6214 0.6454 0.2018; neighbours 1 Mo at 1.79 Å, 2 Ho at 2.27–2.70 Å
O ×2 at 0.4011 0.9855 0.8224; neighbours 1 Mo at 1.79 Å, 2 Ho at 2.26–2.45 Å
O ×2 at 0.0407 0.6599 0.6686; neighbours 1 Mo at 1.74 Å, 1 Ho at 2.28 Å
O ×2 at 0.7251 0.4134 0.7003; neighbours 1 Mo at 1.75 Å, 2 Ho at 2.26–3.14 Å
O ×2 at 0.6691 0.5103 0.4498; neighbours 1 Mo at 1.76 Å, 1 Ho at 2.26 Å
O ×2 at 0.6536 0.7937 0.7023; neighbours 1 Mo at 1.82 Å, 2 Ho at 2.29–2.39 Å
Volume 120.5 Å³ per formula unit, formation energy −1736 kJ/mol

---

### Li5V3P8O29
Space group P1 (No. 1), 90 atoms in the conventional cell
Cell: a = 9.534 Å, b = 9.565 Å, c = 14.070 Å, α = 89.76 °, β = 89.09 °, γ = 60.23 °
Li: neighbours 3 to 5 O at 1.87–2.40 Å
V: neighbours 6 O at 1.73–2.04 Å
P: neighbours 4 O at 1.46–1.63 Å
O: neighbours 1 to 2 P at 1.46–1.63 Å, 0 to 2 Li at 1.87–2.40 Å, 0 to 1 V at 1.73–2.04 Å
Volume 556.7 Å³ per formula unit, formation energy −10764 kJ/mol

---

### Mg14VMn
Space group Amm2 (No. 38), 32 atoms in the conventional cell
Cell: a = 10.089 Å, b = 6.231 Å, c = 10.911 Å
Mg ×2 at 0.0000 0.5000 0.6656; neighbours 12 Mg at 3.12–3.19 Å
Mg ×2 at 0.0000 0.0000 0.6659; neighbours 12 Mg at 3.12–3.18 Å
Mg ×4 at 0.5000 0.7494 0.4161; neighbours 8 Mg at 3.04–3.12 Å, 2 V at 3.11–3.17 Å, 2 Mn at 3.13 Å
Mg ×4 at 0.0000 0.7492 0.4172; neighbours 12 Mg at 3.11–3.21 Å
Mg ×8 at 0.2610 0.7514 0.5853; neighbours 1 V at 3.01 Å, 1 Mn at 3.01 Å, 10 Mg at 3.04–3.21 Å
Mg ×4 at 0.2537 0.0000 0.3300; neighbours 1 Mn at 3.06 Å, 11 Mg at 3.08–3.19 Å
Mg ×4 at 0.2549 0.5000 0.3294; neighbours 1 V at 3.03 Å, 11 Mg at 3.07–3.20 Å
Mn ×2 at 0.5000 0.5000 0.6669; neighbours 10 Mg at 3.01–3.15 Å, 2 V at 3.12 Å
V ×2 at 0.5000 0.0000 0.6691; neighbours 10 Mg at 3.01–3.17 Å, 2 Mn at 3.12 Å
Volume 343.0 Å³ per formula unit, formation energy 154 kJ/mol

---

### RbK2PdF5
Space group P4/mbm (No. 127), 18 atoms in the conventional cell
Cell: a = 7.094 Å, c = 6.190 Å
K ×4 at 0.6725 0.8275 0.5000; neighbours 8 F at 2.57–2.81 Å
Rb ×2 at 0.5000 0.5000 0.0000; neighbours 10 F at 3.07–3.10 Å
Pd ×2 at 0.0000 0.5000 0.0000; neighbours 4 F at 1.94 Å
F ×8 at 0.6375 0.1375 0.7786; neighbours 1 Pd at 1.94 Å, 3 K at 2.57–2.81 Å, 2 Rb at 3.07 Å
F ×2 at 0.5000 0.5000 0.5000; neighbours 4 K at 2.63 Å, 2 Rb at 3.10 Å
Volume 155.7 Å³ per formula unit, formation energy −2150 kJ/mol
Same arrangement of atoms: BaNd2PtO5, CsK2PdF5, BaCuPr2O5, BaSm2PtO5

---

### CeAlGe
Space group I4_1md (No. 109), 12 atoms in the conventional cell
Cell: a = 4.279 Å, c = 14.702 Å
Ce ×4 at 0.5000 0.5000 0.0822; neighbours 6 Al at 3.25 Å, 6 Ge at 3.26 Å, 8 Ce at 4.25–4.28 Å
Al ×4 at 0.0000 0.0000 0.1656; neighbours 3 Ge at 2.44–2.47 Å, 6 Ce at 3.25 Å
Ge ×4 at 0.5000 0.5000 0.4993; neighbours 3 Al at 2.44–2.47 Å, 6 Ce at 3.26 Å
Volume 67.3 Å³ per formula unit, formation energy −228 kJ/mol
Same arrangement of atoms: GdAlGe, PrAlGe, LaRhAs, ErAlSi

---

### KLiW6O18
Space group C2 (No. 5), 52 atoms in the conventional cell
Cell: a = 7.416 Å, b = 12.737 Å, c = 7.500 Å, β = 90.07 °
K ×2 at 0.5000 0.4899 0.5000; neighbours 12 O at 3.08–3.50 Å
Li ×2 at 0.5000 0.8121 0.0000; neighbours 5 O at 2.00–2.07 Å
W ×4 at 0.2623 0.2613 0.7459; neighbours 6 O at 1.83–2.02 Å
W ×4 at 0.2444 0.2361 0.2504; neighbours 6 O at 1.81–2.05 Å
W ×4 at 0.4738 0.9995 0.7481; neighbours 6 O at 1.82–2.04 Å
O ×4 at 0.7605 0.7700 0.0002; neighbours 2 W at 1.91–1.93 Å, 1 Li at 2.01 Å
O ×4 at 0.4954 0.2875 0.2752; neighbours 2 W at 1.83–1.98 Å, 1 K at 3.08 Å
O ×4 at 0.3168 0.1077 0.7770; neighbours 2 W at 1.82–2.01 Å, 1 K at 3.48 Å
O ×4 at 0.3212 0.1026 0.2213; neighbours 2 W at 1.81–2.02 Å, 1 K at 3.48 Å
O ×2 at 0.5000 0.9692 0.0000; neighbours 2 W at 1.94 Å, 1 Li at 2.00 Å
O ×2 at 0.5000 0.0233 0.5000; neighbours 2 W at 1.90 Å
O ×4 at 0.3195 0.8955 0.2812; neighbours 2 W at 1.83–2.04 Å, 1 K at 3.12 Å
O ×4 at 0.3147 0.8923 0.7186; neighbours 2 W at 1.82–2.05 Å, 1 K at 3.11 Å
O ×4 at 0.7638 0.2278 0.4989; neighbours 2 W at 1.88 Å, 1 K at 3.50 Å
O ×4 at 0.4977 0.7176 0.2244; neighbours 2 W at 1.86–2.02 Å, 1 Li at 2.07 Å
Volume 354.2 Å³ per formula unit, formation energy -5587 kJ/mol

### GaN
Space group P1 (No. 1), 100 atoms in the conventional cell
Cell: a = 10.451 Å, b = 12.060 Å, c = 12.651 Å, α = 86.23 °, β = 89.70 °, γ = 78.95 °
Ga: neighbours 0 to 4 N at 1.80–2.28 Å, 0 to 3 Ga at 2.39–2.47 Å
N: neighbours 0 to 2 N at 1.10–1.50 Å, 0 to 4 Ga at 1.80–2.28 Å
Volume 31.2 Å³ per formula unit, formation energy 24 kJ/mol

### CsGe2N3
Space group Cmc2_1 (No. 36), 24 atoms in the conventional cell
Cell: a = 10.139 Å, b = 6.080 Å, c = 5.402 Å
Cs ×4 at 0.0000 0.8471 0.5134; neighbours 10 N at 2.89–3.20 Å, 6 Ge at 3.30–3.46 Å
Ge ×8 at 0.6747 0.8623 0.5099; neighbours 4 N at 1.78–1.94 Å, 3 Cs at 3.30–3.46 Å
N ×8 at 0.7434 0.8839 0.1795; neighbours 3 Ge at 1.92–1.94 Å, 3 Cs at 2.98–3.20 Å
N ×4 at 0.0000 0.6619 0.0197; neighbours 2 Ge at 1.78 Å, 4 Cs at 2.89–3.09 Å
Volume 83.2 Å³ per formula unit, formation energy -34 kJ/mol

### Nb4AlC3
Space group P6_3/mmc (No. 194), 16 atoms in the conventional cell
Cell: a = 3.130 Å, c = 24.143 Å
Nb ×4 at 0.0000 0.0000 0.8424; neighbours 3 C at 2.16 Å, 3 Al at 2.87 Å, 9 Nb at 3.06–3.13 Å
Nb ×4 at 0.6667 0.3333 0.9449; neighbours 6 C at 2.22–2.24 Å, 12 Nb at 3.06–3.22 Å
Al ×2 at 0.3333 0.6667 0.2500; neighbours 6 Nb at 2.87 Å
C ×4 at 0.3333 0.6667 0.8918; neighbours 6 Nb at 2.16–2.22 Å
C ×2 at 0.0000 0.0000 0.5000; neighbours 6 Nb at 2.24 Å
Volume 102.4 Å³ per formula unit, formation energy -524 kJ/mol

---

Polymorphs of K4WH6P4O14 (±7 meV/atom)

1) C2/c, 436.0 Å³ per formula unit, relative energy 0 meV/atom
   K: 0 to 1 H at 2.52 Å, 6 to 7 O at 2.65–3.55 Å
   P: 4 O at 1.48–1.62 Å
   H: 0 to 1 O at 0.99–1.01 Å, 0 to 1 W at 1.78 Å, 0 to 1 K at 2.52 Å
   W: 2 H at 1.78 Å, 2 O at 2.22 Å
   O: 1 to 2 P at 1.48–1.62 Å, 1 to 2 K at 2.65–3.55 Å, 0 to 1 H at 0.99–1.01 Å, 0 to 1 W at 2.22 Å

2) C2/c, 468.6 Å³ per formula unit, relative energy 48 meV/atom
   K: 5 to 8 O at 2.56–3.39 Å
   P: 3 to 4 O at 1.48–1.62 Å, 0 to 1 W at 2.38 Å
   H: 1 O at 0.99–1.01 Å
   W: 2 O at 2.22 Å, 2 P at 2.38 Å
   O: 1 P at 1.48–1.62 Å, 1 to 2 K at 2.56–3.39 Å, 0 to 1 H at 0.99–1.01 Å, 0 to 1 W at 2.22 Å

---

Crystal structure (±3 kJ/mol per atom)

### KLiW3O9
Space group Ama2 (No. 40), 56 atoms in the conventional cell
Cell: a = 7.608 Å, b = 12.652 Å, c = 7.475 Å
K ×4; neighbours 11 O at 2.91–3.46 Å
Li ×4; neighbours 5 O at 1.99–2.06 Å
W ×4; neighbours 6 O at 1.90–1.94 Å
W ×8; neighbours 6 O at 1.91–1.96 Å
O ×4; neighbours 2 W at 1.94 Å, 1 Li at 1.99 Å, 1 K at 3.19 Å
O ×8; neighbours 2 W at 1.92–1.94 Å, 2 K at 2.92–3.02 Å
O ×8; neighbours 2 W at 1.90 Å
O ×4; neighbours 2 W at 1.93 Å, 1 Li at 2.01 Å, 1 K at 3.46 Å
O ×8; neighbours 2 W at 1.91–1.96 Å, 1 Li at 2.06 Å, 2 K at 3.32–3.44 Å
O ×4; neighbours 2 W at 1.93 Å, 1 Li at 2.02 Å, 1 K at 2.91 Å
Volume 179.9 Å³ per formula unit, formation energy -3010 kJ/mol

---

Crystal structures (±1.2 kcal/mol per atom)

### KWH8N2F6
Space group Fm-3m (No. 225), 72 atoms in the conventional cell
Cell: a = 9.079 Å
K ×4 at 0.0000 0.0000 0.5000; neighbours 6 F at 2.50 Å
H ×32 at 0.1850 0.6850 0.6850; neighbours 1 N at 1.02 Å
W ×4 at 0.0000 0.0000 0.0000; neighbours 6 F at 2.04 Å
N ×8 at 0.2500 0.7500 0.7500; neighbours 4 H at 1.02 Å
F ×24 at 0.7252 0.0000 0.5000; neighbours 1 W at 2.04 Å, 1 K at 2.50 Å
Volume 187.1 Å³ per formula unit, formation energy -584 kcal/mol
Same arrangement of atoms: NaGaH8N2F6, NaAlH8N2F6

### KWH8N2F6
Space group P2_1/c (No. 14), 36 atoms in the conventional cell
Cell: a = 6.343 Å, b = 6.303 Å, c = 11.144 Å, β = 124.29 °
K ×2 at 0.0000 0.5000 0.5000; neighbours 6 F at 2.57–2.61 Å
H ×4 at 0.9316 0.0224 0.2635; neighbours 1 N at 1.03 Å
H ×4 at 0.7720 0.0370 0.3428; neighbours 1 N at 1.03 Å
H ×4 at 0.6138 0.0652 0.1615; neighbours 1 N at 1.03 Å
H ×4 at 0.7377 0.8272 0.2388; neighbours 1 N at 1.02 Å
W ×2 at 0.5000 0.5000 0.0000; neighbours 6 F at 2.06–2.08 Å
N ×4 at 0.7625 0.9882 0.2515; neighbours 4 H at 1.02 Å
F ×4 at 0.7728 0.5457 0.2200; neighbours 1 W at 2.08 Å, 1 K at 2.61 Å
F ×4 at 0.7612 0.3438 0.9777; neighbours 1 W at 2.06 Å, 1 K at 2.57 Å
F ×4 at 0.6280 0.7825 0.9699; neighbours 1 W at 2.06 Å, 1 K at 2.58 Å
Volume 184.1 Å³ per formula unit, formation energy -601 kcal/mol